## Mixtures of solids and their lowest-energy products at 0 K (computed, from a machine-learned potential)

MgS + Lu ⟶ Mg + LuS
Formation energies (eV): MgS -3.49; Lu 0.00; Mg 0.00; LuS -4.19.
ΔE = 1×(0.00) + 1×(-4.19) − 1×(-3.49) − 1×(0.00) = -0.70 ± 0.1 eV

Ce2Se3 + EuSe: no products of lower energy found

Hg2I2 + SrI2: no products of lower energy found

PdI2 + NbI5: no products of lower energy found

4 TaCl5 + 5 Zr ⟶ 4 Ta + 5 ZrCl4
Formation energies (eV): TaCl5 -9.047; Zr 0.000; Ta 0.000; ZrCl4 -10.244.
ΔE = 4×(0.000) + 5×(-10.244) − 4×(-9.047) − 5×(0.000) ≈ -15.03 ± 0.6 eV

ZnBr2 + Co: no products of lower energy found

Eu2O3 + CO2: no products of lower energy found

Ga2O3 + Re: no products of lower energy found

## Reactions of solids, 0 K

3 MgS + 2 LuF3 = 3 MgF2 + Lu2S3   -32 ± 7 kcal/mol
Cs2O + BeS = Cs2S + BeO   -90 ± 3 kcal/mol
2 GaCl3 + Nd2O3 = Ga2O3 + 2 NdCl3   -77 ± 5 kcal/mol
Sr3N2 + 2 ScF3 = 3 SrF2 + 2 ScN   -222 ± 10 kcal/mol
2 NaBr + Rb2S = Na2S + 2 RbBr   -21 ± 4 kcal/mol
6 AgI + Ga2Te3 = 3 Ag2Te + 2 GaI3   5 ± 12 kcal/mol
K2O + CaCl2 = 2 KCl + CaO   -86 ± 2 kcal/mol
2 Zn3N2 + 3 HfTe2 = 6 ZnTe + Hf3N4   -236 ± 15 kcal/mol
Cs2Se + MgS = Cs2S + MgSe   13 ± 3 kcal/mol
3 Na2O + 2 YCl3 = 6 NaCl + Y2O3   -268 ± 7 kcal/mol

3 MgS + 2 GaCl3 ⟶ 3 MgCl2 + Ga2S3   -3.05 ± 0.3 eV
2 Zn3N2 + 3 ZrTe2 ⟶ 6 ZnTe + Zr3N4   -9.35 ± 0.6 eV
Li2Se + 2 CsF ⟶ 2 LiF + Cs2Se   -0.85 ± 0.2 eV
2 GaCl3 + Y2O3 ⟶ Ga2O3 + 2 YCl3   -1.73 ± 0.2 eV

## QS2O8 in R3 (No. 146): Q = Ti, Cr, Mn, Fe, Co and Ni (±0.03 eV per atom)

compound,a (Å),c (Å),Q–O distance (Å),formation energy (eV per formula unit)
TiS2O8,8.244,21.914,1.90,-20.90
CrS2O8,7.899,22.039,1.85,-16.23
MnS2O8,7.891,21.925,1.85,-15.78
FeS2O8,8.252,22.089,1.89,-14.36
CoS2O8,8.263,22.098,1.87,-12.43
NiS2O8,8.405,22.172,2.01,-11.85